## Relaxed crystal structure (computed, machine-learned potential, ±3 kJ/mol per atom)

### Mg6CuVO8
Space group P4/mmm (No. 123), 16 atoms in the conventional cell
Cell: a = 4.174 Å, c = 8.604 Å
Mg ×1 at 0.5000 0.5000 0.0000
Mg ×1 at 0.5000 0.5000 0.5000
Mg ×4 at 0.5000 0.0000 0.7597
V ×1 at 0.0000 0.0000 0.5000
Cu ×1 at 0.0000 0.0000 0.0000
O ×2 at 0.0000 0.0000 0.7287
O ×2 at 0.5000 0.5000 0.7492
O ×2 at 0.5000 0.0000 0.0000
O ×2 at 0.5000 0.0000 0.5000
Volume 149.9 Å³ per formula unit, formation energy -4186 kJ/mol
Same arrangement of atoms: LiMg6CoO8, Mg6YVO8, LiMg6CrO8, Mg6YHfO8

---

## Relaxed crystal structure (±0.03 eV per atom)

MgCuV3O8
Space group Cm (No. 8), 26 atoms in the conventional cell
Cell: a = 11.666 Å, b = 3.843 Å, c = 6.915 Å, β = 105.43 °
Mg ×2 at 0.1516 0.0000 0.0080
V ×2 at 0.0813 0.5000 0.6949
V ×2 at 0.3831 0.0000 0.2764
V ×2 at 0.2030 0.5000 0.3573
Cu ×2 at 0.2848 0.0000 0.6963
O ×2 at 0.3558 0.5000 0.3142
O ×2 at 0.2503 0.5000 0.6380
O ×2 at 0.1226 0.5000 0.9794
O ×2 at 0.0527 0.5000 0.3579
O ×2 at 0.4309 0.0000 0.6162
O ×2 at 0.3447 0.0000 0.0300
O ×2 at 0.2179 0.0000 0.3076
O ×2 at 0.1205 0.0000 0.7138
Volume 149.4 Å³ per formula unit, formation energy -29.05 eV per formula unit